Lowest-energy products of mixtures of solids, 0 K (computed)

NiS + PtS: no products of lower energy found
RhF3 + PdF4: no products of lower energy found
4 HI + Zr -> 2 H2 + ZrI4   -499 ± 50 kJ/mol
Cr2S3 + Tc: no products of lower energy found


YbF3 + Zn: no products of lower energy found
PmBr3 + In: no products of lower energy found
2 TlI3 + 3 Mg ⟶ 2 Tl + 3 MgI2   -843 ± 20 kJ/mol
Sc2O3 + Fe2O3: no products of lower energy found
Np2Se5 + SrSe: no products of lower energy found
4 PuSe2 + Ir ⟶ IrSe2 + 2 Pu2Se3   -61 ± 50 kJ/mol


In2Se3 + 4 Rh -> 2 RhIn + Rh2Se3   -1.44 ± 0.3 eV
3 IrS2 + 4 La -> 3 Ir + 2 La2S3   -20.77 ± 0.4 eV
CaTe + Tl2Te: no products of lower energy found
In2O3 + Pr2O3 -> 2 PrInO3   -0.23 ± 0.17 eV
Bi2S3 + WS2: no products of lower energy found
HfF4 + 2 Be -> Hf + 2 BeF2   -1.34 ± 0.14 eV
Pm2S3 + Ir: no products of lower energy found
2 P2O5 + 5 Hf -> 4 P + 5 HfO2   -26.61 ± 0.4 eV
2 CsI + CoI2 -> Cs2CoI4   -0.28 ± 0.05 eV
P2S3 + 2 In -> 2 P + In2S3   -2.65 ± 0.2 eV